# Polymorphs of EuCl2 (computed, ±1.9 kJ/mol)

a) P4_2/mnm, 97.4 Å³ per formula unit, energy above the lowest 23.3 kJ/mol; a = 6.629 Å, c = 4.434 Å
   Eu (0.000, 0.000, 0.000): 6 Cl at 2.86–2.87 Å
   Cl (0.305, 0.305, 0.000): 3 Eu at 2.86–2.87 Å
b) Pnma, 73.9 Å³ per formula unit, energy above the lowest 0.0 kJ/mol; a = 7.442 Å, b = 4.466 Å, c = 8.898 Å
   Eu (0.248, 0.250, 0.384): 9 Cl at 2.89–3.41 Å
   Cl (0.024, 0.250, 0.666): 5 Eu at 3.02–3.41 Å
   Cl (0.357, 0.750, 0.572): 4 Eu at 2.89–2.96 Å